Crystal structure (computed, from a machine-learned potential, ±0.03 eV per atom)

### Cd3AsCl3
Space group Pnma (No. 62), 28 atoms in the conventional cell
Cell: a = 13.118 Å, b = 8.043 Å, c = 7.043 Å
Cd ×4 at 0.7381 0.7500 0.0114; neighbours 3 Cl at 2.50–2.71 Å, 1 As at 2.53 Å
Cd ×4 at 0.0000 0.5000 0.0000; neighbours 2 As at 2.51 Å, 2 Cl at 3.05 Å
Cd ×4 at 0.9138 0.7500 0.5036; neighbours 1 As at 2.51 Å, 3 Cl at 2.54–2.61 Å
As ×4 at 0.4167 0.7500 0.3530; neighbours 4 Cd at 2.51–2.53 Å
Cl ×8 at 0.1673 0.0198 0.3006; neighbours 3 Cd at 2.54–3.05 Å
Cl ×4 at 0.5837 0.7500 0.8041; neighbours 2 Cd at 2.50–2.61 Å
Volume 185.8 Å³ per formula unit, formation energy -6.40 eV per formula unit

Crystal structures (±0.05 eV per atom)

### Cd2AsCl2
Space group P2_1/c (No. 14), 20 atoms in the conventional cell
Cell: a = 7.829 Å, b = 9.118 Å, c = 8.175 Å, β = 120.14 °
Cd ×4 at 0.9422 0.9133 0.7414; neighbours 4 Cl at 2.47–2.98 Å, 1 As at 2.53 Å
Cd ×4 at 0.4577 0.6976 0.2919; neighbours 2 As at 2.55 Å, 2 Cl at 2.63–2.75 Å
As ×4 at 0.4292 0.1182 0.4377; neighbours 1 As at 2.40 Å, 3 Cd at 2.53–2.56 Å
Cl ×4 at 0.2540 0.0282 0.8025; neighbours 2 Cd at 2.47–2.63 Å
Cl ×4 at 0.0804 0.6932 0.5832; neighbours 4 Cd at 2.62–2.98 Å
Volume 126.2 Å³ per formula unit, formation energy −4.34 eV per formula unit

### Cd10HAs6ClO25
Space group P2_1 (No. 4), 86 atoms in the conventional cell
Cell: a = 9.932 Å, b = 6.493 Å, c = 17.203 Å, β = 90.03 °
Cd ×2 at 0.1521 0.2482 0.8758; neighbours 5 O at 2.21–2.42 Å, 1 Cl at 2.61 Å
Cd ×2 at 0.5026 0.4999 0.8321; neighbours 6 O at 2.28–2.37 Å
Cd ×2 at 0.5033 0.9968 0.8330; neighbours 6 O at 2.27–2.37 Å
Cd ×2 at 0.6015 0.2479 0.6252; neighbours 6 O at 2.20–2.41 Å
Cd ×2 at 0.6402 0.2477 0.3884; neighbours 6 O at 2.20–2.41 Å
Cd ×2 at 0.7435 0.2485 0.9844; neighbours 5 O at 2.22–2.43 Å, 1 Cl at 2.58 Å
Cd ×2 at 0.7418 0.7475 0.5124; neighbours 6 O at 2.19–2.45 Å
Cd ×2 at 0.8942 0.7483 0.8613; neighbours 5 O at 2.22–2.43 Å, 1 Cl at 2.60 Å
Cd ×2 at 0.0024 0.9992 0.6653; neighbours 6 O at 2.27–2.37 Å
Cd ×2 at 0.0030 0.4975 0.6662; neighbours 6 O at 2.27–2.36 Å
As ×2 at 0.3253 0.2488 0.6982; neighbours 4 O at 1.66–1.71 Å
As ×2 at 0.3919 0.2484 0.9866; neighbours 4 O at 1.66–1.71 Å
As ×2 at 0.7121 0.7492 0.6869; neighbours 4 O at 1.66–1.71 Å
As ×2 at 0.7838 0.2482 0.8075; neighbours 4 O at 1.66–1.70 Å
As ×2 at 0.8196 0.2485 0.2057; neighbours 4 O at 1.66–1.71 Å
As ×2 at 0.8912 0.2488 0.4888; neighbours 4 O at 1.66–1.70 Å
H ×2 at 0.4992 0.4241 0.4999; neighbours 1 O at 0.97 Å
Cl ×2 at 0.9983 0.7476 0.9999; neighbours 3 Cd at 2.58–2.61 Å
O ×2 at 0.3016 0.0440 0.9563; neighbours 1 As at 1.68 Å, 2 Cd at 2.22–2.42 Å
O ×2 at 0.3010 0.4524 0.9565; neighbours 1 As at 1.68 Å, 2 Cd at 2.22–2.42 Å
O ×2 at 0.3404 0.7483 0.8225; neighbours 1 As at 1.66 Å, 2 Cd at 2.29 Å
O ×2 at 0.3424 0.2459 0.7969; neighbours 1 As at 1.71 Å, 3 Cd at 2.33–2.37 Å
O ×2 at 0.4143 0.0478 0.6635; neighbours 1 As at 1.69 Å, 2 Cd at 2.21–2.36 Å
O ×2 at 0.4142 0.4529 0.6664; neighbours 1 As at 1.68 Å, 2 Cd at 2.20–2.39 Å
O ×2 at 0.5324 0.2490 0.9291; neighbours 1 As at 1.71 Å, 3 Cd at 2.30–2.35 Å
O ×2 at 0.5668 0.7478 0.9198; neighbours 1 As at 1.66 Å, 2 Cd at 2.29 Å
O ×2 at 0.5952 0.7497 0.7559; neighbours 1 As at 1.66 Å, 2 Cd at 2.27 Å
O ×2 at 0.6290 0.2493 0.7645; neighbours 1 As at 1.70 Å, 3 Cd at 2.36–2.41 Å
O ×2 at 0.7052 0.5483 0.6250; neighbours 1 As at 1.68 Å, 2 Cd at 2.21–2.36 Å
O ×2 at 0.7092 0.9522 0.6260; neighbours 1 As at 1.68 Å, 2 Cd at 2.20–2.39 Å
O ×2 at 0.7843 0.4520 0.8684; neighbours 1 As at 1.69 Å, 2 Cd at 2.22–2.43 Å
O ×2 at 0.7830 0.0437 0.8681; neighbours 1 As at 1.69 Å, 2 Cd at 2.22–2.43 Å
O ×2 at 0.7979 0.4518 0.4597; neighbours 1 As at 1.69 Å, 2 Cd at 2.19–2.39 Å
O ×2 at 0.7948 0.0477 0.4610; neighbours 1 As at 1.69 Å, 2 Cd at 2.20–2.37 Å
O ×2 at 0.8363 0.7489 0.3268; neighbours 1 As at 1.66 Å, 2 Cd at 2.27 Å
O ×2 at 0.8338 0.2498 0.3045; neighbours 1 As at 1.71 Å, 3 Cd at 2.35–2.41 Å
O ×2 at 0.8692 0.7468 0.7272; neighbours 1 As at 1.71 Å, 3 Cd at 2.32–2.36 Å
O ×2 at 0.9075 0.2475 0.7425; neighbours 1 As at 1.66 Å, 2 Cd at 2.29 Å
O ×2 at 0.9113 0.0443 0.1759; neighbours 1 As at 1.69 Å, 2 Cd at 2.21–2.43 Å
O ×2 at 0.9118 0.4510 0.1749; neighbours 1 As at 1.69 Å, 2 Cd at 2.21–2.42 Å
O ×2 at 0.9310 0.2494 0.5826; neighbours 1 As at 1.66 Å, 2 Cd at 2.27 Å
O ×2 at 0.9686 0.7468 0.5680; neighbours 1 As at 1.70 Å, 3 Cd at 2.36–2.45 Å
O ×2 at 0.5001 0.7747 0.5001; neighbours 1 H at 0.97 Å, 3 Cd at 2.38–2.42 Å
Volume 554.7 Å³ per formula unit, formation energy −66.14 eV per formula unit